Relaxed crystal structures (computed, ±1.2 kcal/mol per atom)

Ba3Ge2N2
Space group P2_1/m (No. 11), 14 atoms in the conventional cell
Cell: a = 9.565 Å, b = 4.019 Å, c = 10.096 Å, β = 113.54 °
Ba ×2 at 0.4723 0.2500 0.8261
Ba ×2 at 0.8859 0.2500 0.1453
Ba ×2 at 0.6881 0.2500 0.5584
Ge ×2 at 0.7486 0.7500 0.8476
Ge ×2 at 0.9208 0.7500 0.4452
N ×2 at 0.3169 0.2500 0.9996
N ×2 at 0.4294 0.2500 0.3238
Volume 177.9 Å³ per formula unit, formation energy -113 kcal/mol

---

Ca3Os2N4
Space group Cc (No. 9), 36 atoms in the conventional cell
Cell: a = 10.660 Å, b = 9.167 Å, c = 5.265 Å, β = 93.70 °
Ca ×4 at 0.3847 0.3342 0.9683
Ca ×4 at 0.6108 0.3608 0.5489
Ca ×4 at 0.5069 0.0912 0.2378
Os ×4 at 0.7410 0.9097 0.4204
Os ×4 at 0.2784 0.8659 0.0777
N ×4 at 0.3897 0.2810 0.4427
N ×4 at 0.5991 0.3642 0.0496
N ×4 at 0.6590 0.9164 0.0831
N ×4 at 0.3310 0.9338 0.4212
Volume 128.4 Å³ per formula unit, formation energy -50 kcal/mol

---

Cs6K3GaSb4
Space group P6_3/mmc (No. 194), 28 atoms in the conventional cell
Cell: a = 10.859 Å, c = 11.399 Å
Cs ×12 at 0.4196 0.2098 0.0410
K ×6 at 0.2383 0.1191 0.7500
Ga ×2 at 0.6667 0.3333 0.7500
Sb ×6 at 0.5258 0.0515 0.7500
Sb ×2 at 0.0000 0.0000 0.5000
Volume 582.0 Å³ per formula unit, formation energy -187 kcal/mol
Same arrangement of atoms: Cs6K3AlSb4

---

Li6Mn5FeO12
Space group C2/m (No. 12), 48 atoms in the conventional cell
Cell: a = 5.390 Å, b = 8.412 Å, c = 10.067 Å, β = 101.13 °
Li ×4 at 0.7613 0.0000 0.7431
Li ×8 at 0.7438 0.1666 0.2560
Mn ×4 at 0.0000 0.6676 0.0000
Mn ×4 at 0.5000 0.8340 0.5000
Mn ×2 at 0.5000 0.5000 0.5000
Fe ×2 at 0.0000 0.0000 0.0000
O ×8 at 0.0880 0.8342 0.3872
O ×4 at 0.8070 0.5000 0.8943
O ×8 at 0.8165 0.1703 0.8864
O ×4 at 0.5869 0.0000 0.3859
Volume 223.9 Å³ per formula unit, formation energy -1172 kcal/mol